# Bond lengths by coordination number (computed, machine-learned potential)

As–O: neighbours 2; average length, median 1.80 Å; average length, middle 80% 1.66–1.95 Å; crystals 9; example ZrAs2O10. As–O: neighbours 3; average length, median 1.79 Å; average length, middle 80% 1.76–1.81 Å; crystals 150; example La3As2ClO7. As–O: neighbours 4; average length, median 1.69 Å; average length, middle 80% 1.68–1.71 Å; crystals 1068; example NaCuAsO4. As–O: neighbours 5; average length, median 1.80 Å; average length, middle 80% 1.77–1.81 Å; crystals 5; example CrAs2O7. As–O: neighbours 6; average length, median 1.83 Å; average length, middle 80% 1.81–1.86 Å; crystals 23; example Ni17As6O32.

---

bond: Ag–I, Ag–I
neighbours: 4, 6
average length, median (Å): 2.84, 2.96
average length, middle 80% (Å): 2.81–2.87, 2.92–3.07
crystals: 26, 44
example: AgI, K2TlAgI6

---

| bond | neighbours | average length, median (Å) | average length, middle 80% (Å) | crystals | example |
| --- | --- | --- | --- | --- | --- |
| Bi–I | 1 | 3.72 | 3.52–3.83 | 7 | Bi14RhSi2I12 |
| Bi–I | 4 | 3.13 | 3.06–3.60 | 9 | Na3Bi2H42C18N6I9O9 |
| Bi–I | 6 | 3.08 | 3.02–3.10 | 51 | Cs2InBiI6 |